## Relaxed crystal structure (computed, from a machine-learned potential, ±3 kJ/mol per atom)

### Hg3S2ICl
Space group C2/m (No. 12), 56 atoms in the conventional cell
Cell: a = 17.950 Å, b = 8.927 Å, c = 12.977 Å, β = 132.32 °
Hg ×4 at 0.5000 0.2165 0.0000; neighbours 2 S at 2.41 Å, 2 Cl at 3.01 Å, 2 I at 3.35 Å
Hg ×4 at 0.6102 0.5000 0.2703; neighbours 2 S at 2.43 Å, 1 Cl at 2.81 Å, 3 I at 3.22–3.60 Å
Hg ×4 at 0.7500 0.7500 0.0000; neighbours 2 S at 2.41 Å, 2 Cl at 3.13 Å, 2 I at 3.20 Å
Hg ×4 at 0.4082 0.0000 0.2829; neighbours 2 S at 2.41 Å, 2 I at 3.01–3.31 Å
Hg ×8 at 0.7699 0.2171 0.2953; neighbours 2 S at 2.43 Å, 1 Cl at 2.73 Å, 1 I at 3.17 Å
S ×8 at 0.3806 0.7332 0.2496; neighbours 3 Hg at 2.41–2.43 Å
S ×8 at 0.6152 0.2300 0.2503; neighbours 3 Hg at 2.41–2.43 Å
I ×4 at 0.1345 0.5000 0.5055; neighbours 5 Hg at 3.01–3.39 Å
I ×4 at 0.3744 0.5000 0.9925; neighbours 6 Hg at 3.20–3.60 Å
Cl ×4 at 0.8702 0.0000 0.4961; neighbours 3 Hg at 2.73–2.81 Å
Cl ×4 at 0.3658 0.0000 0.9873; neighbours 4 Hg at 3.01–3.13 Å
Volume 192.2 Å³ per formula unit, formation energy −274 kJ/mol

---

## Relaxed crystal structures (±0.05 eV per atom)

Li3V3P8O29
Space group P1 (No. 1), 86 atoms in the conventional cell
Cell: a = 9.419 Å, b = 9.548 Å, c = 14.473 Å, α = 84.21 °, β = 88.34 °, γ = 60.73 °
Li: neighbours 4 O at 1.81–2.43 Å
V: neighbours 6 O at 1.76–2.03 Å
P: neighbours 4 O at 1.45–1.61 Å
O: neighbours 1 to 2 P at 1.45–1.61 Å, 0 to 2 Li at 1.81–2.43 Å, 0 to 1 V at 1.76–2.03 Å
Volume 564.7 Å³ per formula unit, formation energy -101.37 eV per formula unit

Ta2MoTc
Space group Fm-3m (No. 225), 16 atoms in the conventional cell
Cell: a = 6.369 Å
Ta ×8 at 0.2500 0.7500 0.2500; neighbours 4 Mo at 2.76 Å, 4 Tc at 2.76 Å, 6 Ta at 3.18 Å
Tc ×4 at 0.0000 0.0000 0.5000; neighbours 8 Ta at 2.76 Å, 6 Mo at 3.18 Å
Mo ×4 at 0.0000 0.0000 0.0000; neighbours 8 Ta at 2.76 Å, 6 Tc at 3.18 Å
Volume 64.6 Å³ per formula unit, formation energy -1.47 eV per formula unit
Same arrangement of atoms: Pd2CuSn, Ta2VTc, MgTiIr2, V2CrTc

CrNi3Sb4
Space group P-3m1 (No. 164), 8 atoms in the conventional cell
Cell: a = 3.949 Å, c = 10.522 Å
Cr ×1 at 0.0000 0.0000 0.5000; neighbours 2 Ni at 2.70 Å, 6 Sb at 2.72 Å
Ni ×1 at 0.0000 0.0000 0.0000; neighbours 2 Ni at 2.56 Å, 6 Sb at 2.61 Å
Ni ×2 at 0.0000 0.0000 0.7563; neighbours 1 Ni at 2.56 Å, 6 Sb at 2.58–2.62 Å, 1 Cr at 2.70 Å
Sb ×2 at 0.6667 0.3333 0.3593; neighbours 3 Ni at 2.58 Å, 3 Cr at 2.72 Å
Sb ×2 at 0.6667 0.3333 0.8799; neighbours 6 Ni at 2.61–2.62 Å
Volume 142.1 Å³ per formula unit, formation energy -1.93 eV per formula unit